Crystal structures (calculated, ±0.05 eV/atom)

KMg14HfO15
Space group Pmm2 (No. 25), 31 atoms in the conventional cell
Cell: a = 4.375 Å, b = 8.558 Å, c = 8.555 Å
K ×1 at 0.5000 0.5000 0.9994; neighbours 6 O at 2.19–2.36 Å
Hf ×1 at 0.5000 0.0000 0.5112; neighbours 5 O at 2.08–2.22 Å
Mg ×1 at 0.5000 0.0000 0.0051; neighbours 5 O at 1.92–2.19 Å
Mg ×1 at 0.5000 0.5000 0.4991; neighbours 6 O at 1.92–2.20 Å
Mg ×2 at 0.0000 0.7492 0.9995; neighbours 6 O at 2.13–2.20 Å
Mg ×2 at 0.0000 0.7396 0.5000; neighbours 6 O at 2.05–2.23 Å
Mg ×1 at 0.0000 0.5000 0.7513; neighbours 6 O at 2.09–2.20 Å
Mg ×1 at 0.0000 0.0000 0.7572; neighbours 4 O at 2.08–2.32 Å
Mg ×1 at 0.0000 0.5000 0.2480; neighbours 6 O at 2.10–2.20 Å
Mg ×1 at 0.0000 0.0000 0.2417; neighbours 6 O at 2.06–2.19 Å
Mg ×2 at 0.5000 0.7406 0.7584; neighbours 5 O at 2.08–2.22 Å
Mg ×2 at 0.5000 0.7455 0.2424; neighbours 6 O at 2.10–2.20 Å
O ×1 at 0.5000 0.5000 0.7232; neighbours 5 Mg at 1.92–2.20 Å, 1 K at 2.36 Å
O ×1 at 0.5000 0.5000 0.2752; neighbours 5 Mg at 1.92–2.20 Å, 1 K at 2.36 Å
O ×1 at 0.5000 0.0000 0.2521; neighbours 5 Mg at 2.11–2.19 Å, 1 Hf at 2.22 Å
O ×2 at 0.0000 0.7440 0.7490; neighbours 6 Mg at 2.09–2.19 Å
O ×2 at 0.0000 0.7502 0.2513; neighbours 6 Mg at 2.13–2.19 Å
O ×1 at 0.0000 0.5000 0.0024; neighbours 4 Mg at 2.10–2.15 Å, 2 K at 2.19 Å
O ×1 at 0.0000 0.0000 0.0007; neighbours 6 Mg at 2.06–2.19 Å
O ×1 at 0.0000 0.5000 0.4985; neighbours 6 Mg at 2.05–2.19 Å
O ×1 at 0.0000 0.0000 0.4864; neighbours 4 Mg at 2.09–2.32 Å, 2 Hf at 2.20 Å
O ×2 at 0.5000 0.7754 0.9991; neighbours 5 Mg at 1.92–2.20 Å, 1 K at 2.36 Å
O ×2 at 0.5000 0.7570 0.4996; neighbours 1 Hf at 2.08 Å, 5 Mg at 2.19–2.22 Å
Volume 320.3 Å³ per formula unit, formation energy -2.758 eV/atom

CdHgTl2
Space group I4/mmm (No. 139), 8 atoms in the conventional cell
Cell: a = 4.648 Å, c = 9.128 Å
Tl ×4 at 0.0000 0.5000 0.7500; neighbours 4 Cd at 3.26 Å, 4 Hg at 3.26 Å, 4 Tl at 3.29 Å
Cd ×2 at 0.5000 0.5000 0.5000; neighbours 8 Tl at 3.26 Å, 4 Hg at 3.29 Å
Hg ×2 at 0.5000 0.5000 0.0000; neighbours 8 Tl at 3.26 Å, 4 Cd at 3.29 Å
Volume 98.6 Å³ per formula unit, formation energy 0.042 eV/atom

Sr2AgSn
Space group P4/mmm (No. 123), 4 atoms in the conventional cell
Cell: a = 5.698 Å, c = 3.784 Å
Sr ×2 at 0.5000 0.0000 0.5000; neighbours 4 Ag at 3.42 Å, 4 Sn at 3.42 Å, 6 Sr at 3.78–4.03 Å
Ag ×1 at 0.5000 0.5000 0.0000; neighbours 8 Sr at 3.42 Å
Sn ×1 at 0.0000 0.0000 0.0000; neighbours 8 Sr at 3.42 Å
Volume 122.9 Å³ per formula unit, formation energy -0.480 eV/atom

Ca6H6Si2O13
Space group P-3 (No. 147), 54 atoms in the conventional cell
Cell: a = 9.975 Å, c = 7.459 Å
Ca ×6 at 0.0421 0.3741 0.8779; neighbours 6 O at 2.32–2.40 Å
Ca ×6 at 0.0475 0.3851 0.3713; neighbours 7 O at 2.30–2.83 Å
Si ×2 at 0.3333 0.6667 0.5964; neighbours 4 O at 1.62–1.64 Å
Si ×2 at 0.3333 0.6667 0.1560; neighbours 4 O at 1.62–1.64 Å
H ×6 at 0.9961 0.8350 0.8711; neighbours 1 O at 0.96 Å
H ×6 at 0.0049 0.8239 0.3797; neighbours 1 O at 0.96 Å
O ×6 at 0.0658 0.7948 0.8685; neighbours 1 H at 0.96 Å, 3 Ca at 2.32–2.40 Å
O ×6 at 0.0748 0.7838 0.3817; neighbours 1 H at 0.96 Å, 3 Ca at 2.30–2.40 Å
O ×6 at 0.1525 0.5557 0.6471; neighbours 1 Si at 1.62 Å, 3 Ca at 2.34–2.54 Å
O ×6 at 0.1531 0.5555 0.1049; neighbours 1 Si at 1.62 Å, 3 Ca at 2.32–2.48 Å
O ×2 at 0.3333 0.6667 0.3761; neighbours 2 Si at 1.64 Å, 3 Ca at 2.83 Å
Volume 321.4 Å³ per formula unit, formation energy -2.694 eV/atom

La3RuI3
Space group P2_1/m (No. 11), 14 atoms in the conventional cell
Cell: a = 9.375 Å, b = 4.289 Å, c = 12.435 Å, β = 93.41 °
La ×2 at 0.8185 0.2500 0.6220; neighbours 4 I at 3.26–3.46 Å
La ×2 at 0.6190 0.7500 0.8366; neighbours 5 I at 3.26–3.49 Å
La ×2 at 0.5988 0.7500 0.3915; neighbours 3 I at 3.45–3.52 Å
Ru ×2 at 0.6140 0.7500 0.6262
I ×2 at 0.6392 0.7500 0.1178; neighbours 4 La at 3.31–3.49 Å
I ×2 at 0.8771 0.2500 0.8832; neighbours 3 La at 3.26 Å
I ×2 at 0.1088 0.7500 0.6383; neighbours 5 La at 3.35–3.52 Å
Volume 249.6 Å³ per formula unit, formation energy -1.169 eV/atom

Sr2YGaW2O7
Space group Ima2 (No. 46), 52 atoms in the conventional cell
Cell: a = 22.666 Å, b = 5.711 Å, c = 5.568 Å
Sr ×8 at 0.8440 0.9710 0.9804; neighbours 9 O at 2.44–3.38 Å
Y ×4 at 0.0000 0.5000 0.5002; neighbours 8 O at 2.36–2.75 Å
Ga ×4 at 0.7500 0.4278 0.9610; neighbours 4 O at 1.82–1.91 Å
W ×8 at 0.5520 0.4992 0.0003; neighbours 4 O at 2.05 Å, 1 W at 2.36 Å
O ×8 at 0.9306 0.7203 0.7201; neighbours 2 W at 2.05 Å, 2 Y at 2.36–2.73 Å, 2 Sr at 2.61–2.83 Å
O ×4 at 0.7500 0.3636 0.6252; neighbours 2 Ga at 1.90 Å, 2 Sr at 2.47 Å
O ×8 at 0.6781 0.9449 0.5264; neighbours 1 Ga at 1.82 Å, 4 Sr at 2.44–3.38 Å
O ×8 at 0.5706 0.2805 0.2821; neighbours 2 W at 2.05 Å, 2 Y at 2.37–2.75 Å, 2 Sr at 2.64–3.11 Å
Volume 180.2 Å³ per formula unit, formation energy -2.479 eV/atom

---

Crystal structures (±5 kJ/mol per atom)

ZnH7C3NO7
Space group P2_12_12_1 (No. 19), 76 atoms in the conventional cell
Cell: a = 7.645 Å, b = 7.728 Å, c = 12.907 Å
Zn ×4 at 0.5559 0.4931 0.0846
H ×4 at 0.5532 0.1679 0.2248
H ×4 at 0.3901 0.7998 0.9604
H ×4 at 0.2336 0.2767 0.0341
H ×4 at 0.2006 0.4719 0.2075
H ×4 at 0.0949 0.2652 0.2784
H ×4 at 0.9094 0.3224 0.2132
H ×4 at 0.9429 0.3875 0.3378
C ×4 at 0.4251 0.2263 0.2384
C ×4 at 0.3051 0.7786 0.0277
C ×4 at 0.3144 0.2698 0.9641
N ×4 at 0.0022 0.3607 0.2674
O ×4 at 0.3907 0.3646 0.1906
O ×4 at 0.3211 0.1536 0.2998
O ×4 at 0.3463 0.6653 0.0920
O ×4 at 0.1712 0.8731 0.0359
O ×4 at 0.4548 0.3517 0.9606
O ×4 at 0.2583 0.1772 0.8904
O ×4 at 0.0830 0.5112 0.2293
Volume 190.6 Å³ per formula unit, formation energy -1692 kJ/mol

BaMg6W
Space group P4/mmm (No. 123), 8 atoms in the conventional cell
Cell: a = 6.711 Å, c = 4.283 Å
Ba ×1 at 0.0000 0.0000 0.5000
Mg ×2 at 0.0000 0.5000 0.5000
Mg ×4 at 0.7112 0.2888 0.0000
W ×1 at 0.5000 0.5000 0.5000
Volume 192.9 Å³ per formula unit, formation energy 284 kJ/mol
Same arrangement of atoms: KMg6Ti, SrMg6Mo, RbMg6Mo

DyLuIn2
Space group Fm-3m (No. 225), 16 atoms in the conventional cell
Cell: a = 7.368 Å
Dy ×4 at 0.5000 0.0000 0.0000
Lu ×4 at 0.5000 0.0000 0.5000
In ×8 at 0.2500 0.7500 0.7500
Volume 100.0 Å³ per formula unit, formation energy -209 kJ/mol
Same arrangement of atoms: Mg2NdDy, CeYTl2, CaNdHg2, MgTmHg2